## Crystal structures (computed, machine-learned potential, ±4 kJ/mol per atom)

### MnUS2O15
Space group P2_1 (No. 4), 38 atoms in the conventional cell
Cell: a = 6.112 Å, b = 11.303 Å, c = 8.490 Å, β = 94.95 °
U ×2; neighbours 7 O at 1.75–2.83 Å
Mn ×2; neighbours 5 O at 1.59–2.03 Å
S ×2; neighbours 4 O at 1.46–1.48 Å
S ×2; neighbours 4 O at 1.46–1.49 Å
O ×2; neighbours 1 U at 1.75 Å
O ×2; neighbours 1 U at 1.75 Å
O ×2; neighbours 1 S at 1.46 Å, 1 U at 2.36 Å
O ×2; neighbours 1 S at 1.46 Å, 1 U at 2.37 Å
O ×2; neighbours 1 S at 1.47 Å
O ×2; neighbours 1 S at 1.48 Å
O ×2; neighbours 1 S at 1.47 Å, 1 U at 2.37 Å
O ×2; neighbours 1 S at 1.46 Å, 1 U at 2.37 Å
O ×2; neighbours 1 S at 1.49 Å, 1 Mn at 1.96 Å
O ×2; neighbours 1 S at 1.47 Å, 1 Mn at 2.03 Å
O ×2; neighbours 1 O at 1.20 Å, 1 U at 2.83 Å
O ×2; neighbours 1 O at 1.20 Å
O ×2; neighbours 1 Mn at 1.59 Å
O ×2; neighbours 1 Mn at 1.59 Å
O ×2; neighbours 1 Mn at 1.60 Å
Volume 292.2 Å³ per formula unit, formation energy -2576 kJ/mol

---

### Y2Mn2S2O5
Space group I4/mmm (No. 139), 22 atoms in the conventional cell
Cell: a = 3.757 Å, c = 21.842 Å
Y ×4; neighbours 4 O at 2.33 Å, 5 S at 2.80–3.05 Å
Mn ×4; neighbours 5 O at 1.74–1.91 Å, 1 S at 2.65 Å
S ×4; neighbours 1 Mn at 2.65 Å, 5 Y at 2.80–3.05 Å
O ×2; neighbours 2 Mn at 1.74 Å
O ×8; neighbours 2 Mn at 1.91 Å, 2 Y at 2.33 Å
Volume 154.2 Å³ per formula unit, formation energy -2455 kJ/mol
Same arrangement of atoms: Pr2Ti2S2O5, Nd2Ti2S2O5, Y2Ti2S2O5